# Relaxed crystal structures (computed, ±0.7 kcal/mol per atom)

### LiFe2O4
Space group P1 (No. 1), 56 atoms in the conventional cell
Cell: a = 8.194 Å, b = 8.211 Å, c = 8.215 Å, α = 90.06 °, β = 90.24 °, γ = 90.05 °
Li ×1 at 0.1193 0.1215 0.1252; neighbours 6 O at 2.04–2.08 Å
Li ×1 at 0.2428 0.7435 0.2504; neighbours 4 O at 1.91–1.97 Å
Li ×1 at 0.2455 0.2442 0.7440; neighbours 4 O at 1.90–1.98 Å
Li ×1 at 0.3770 0.6239 0.8728; neighbours 6 O at 2.04–2.14 Å
Li ×1 at 0.6259 0.8756 0.3736; neighbours 6 O at 2.03–2.11 Å
Li ×1 at 0.7436 0.2473 0.2449; neighbours 4 O at 1.89–1.97 Å
Li ×1 at 0.7453 0.7464 0.7483; neighbours 4 O at 1.91–1.97 Å
Li ×1 at 0.8743 0.3776 0.6243; neighbours 6 O at 2.02–2.19 Å
Fe ×1 at 0.0036 0.9923 0.4961; neighbours 4 O at 1.84–1.91 Å
Fe ×1 at 0.1156 0.3666 0.3793; neighbours 6 O at 1.91–2.07 Å
Fe ×1 at 0.1244 0.6119 0.6284; neighbours 6 O at 1.86–2.08 Å
Fe ×1 at 0.1289 0.8736 0.8820; neighbours 6 O at 1.94–2.06 Å
Fe ×1 at 0.3653 0.3795 0.1149; neighbours 6 O at 1.92–2.07 Å
Fe ×1 at 0.3797 0.1161 0.3649; neighbours 6 O at 1.91–2.07 Å
Fe ×1 at 0.3831 0.8749 0.6172; neighbours 6 O at 1.76–1.99 Å
Fe ×1 at 0.5012 0.5005 0.5002; neighbours 4 O at 1.88 Å
Fe ×1 at 0.5042 0.0032 0.9939; neighbours 4 O at 1.85–1.91 Å
Fe ×1 at 0.6103 0.6290 0.1242; neighbours 6 O at 1.85–2.09 Å
Fe ×1 at 0.6190 0.3824 0.8748; neighbours 6 O at 1.76–2.00 Å
Fe ×1 at 0.6295 0.1242 0.6102; neighbours 6 O at 1.85–2.10 Å
Fe ×1 at 0.8743 0.6194 0.3801; neighbours 6 O at 1.76–1.99 Å
Fe ×1 at 0.8778 0.8797 0.1222; neighbours 6 O at 1.78–1.98 Å
Fe ×1 at 0.8823 0.1260 0.8744; neighbours 6 O at 1.77–2.01 Å
Fe ×1 at 0.9943 0.5006 0.0025; neighbours 4 O at 1.85–1.92 Å
O ×1 at 0.0985 0.1128 0.8770; neighbours 2 Fe at 1.77–1.98 Å, 2 Li at 1.95–2.05 Å
O ×1 at 0.0958 0.8728 0.1162; neighbours 2 Fe at 1.79–1.94 Å, 2 Li at 1.95–2.05 Å
O ×1 at 0.0975 0.6160 0.3808; neighbours 3 Fe at 1.83–2.05 Å, 1 Li at 1.92 Å
O ×1 at 0.1206 0.3865 0.6104; neighbours 2 Fe at 1.86–1.91 Å, 2 Li at 1.90–2.02 Å
O ×1 at 0.1166 0.6315 0.8647; neighbours 3 Fe at 1.86–2.00 Å, 1 Li at 2.14 Å
O ×1 at 0.1408 0.8646 0.6322; neighbours 4 Fe at 1.90–2.08 Å
O ×1 at 0.1306 0.1305 0.3731; neighbours 3 Fe at 1.84–2.05 Å, 1 Li at 2.04 Å
O ×1 at 0.1286 0.3730 0.1310; neighbours 3 Fe at 1.85–2.04 Å, 1 Li at 2.07 Å
O ×1 at 0.3675 0.8768 0.8579; neighbours 3 Fe at 1.89–1.98 Å, 1 Li at 2.08 Å
O ×1 at 0.3683 0.6431 0.6204; neighbours 3 Fe at 1.88–2.02 Å, 1 Li at 2.08 Å
O ×1 at 0.3676 0.3674 0.3662; neighbours 4 Fe at 1.89–2.07 Å
O ×1 at 0.3735 0.1282 0.1282; neighbours 3 Fe at 1.85–2.07 Å, 1 Li at 2.08 Å
O ×1 at 0.3740 0.8787 0.3999; neighbours 2 Fe at 1.79–1.97 Å, 2 Li at 1.97–2.08 Å
O ×1 at 0.3817 0.0982 0.6158; neighbours 3 Fe at 1.83–2.07 Å, 1 Li at 1.95 Å
O ×1 at 0.4013 0.3712 0.8780; neighbours 2 Fe at 1.79–1.97 Å, 2 Li at 1.98–2.09 Å
O ×1 at 0.3847 0.6125 0.1204; neighbours 2 Fe at 1.85–1.92 Å, 2 Li at 1.91–2.04 Å
O ×1 at 0.5973 0.8811 0.6264; neighbours 2 Fe at 1.76–2.02 Å, 2 Li at 1.92–2.09 Å
O ×1 at 0.6116 0.1224 0.3854; neighbours 2 Fe at 1.85–1.91 Å, 2 Li at 1.89–2.03 Å
O ×1 at 0.6163 0.3814 0.0982; neighbours 3 Fe at 1.84–2.06 Å, 1 Li at 1.94 Å
O ×1 at 0.6272 0.5959 0.8811; neighbours 2 Fe at 1.76–2.02 Å, 2 Li at 1.91–2.06 Å
O ×1 at 0.6222 0.3673 0.6430; neighbours 3 Fe at 1.88–2.01 Å, 1 Li at 2.07 Å
O ×1 at 0.6410 0.1403 0.8651; neighbours 4 Fe at 1.91–2.10 Å
O ×1 at 0.6406 0.8659 0.1177; neighbours 3 Fe at 1.88–1.96 Å, 1 Li at 2.11 Å
O ×1 at 0.6424 0.6213 0.3665; neighbours 3 Fe at 1.88–2.01 Å, 1 Li at 2.09 Å
O ×1 at 0.8666 0.1106 0.6342; neighbours 3 Fe at 1.87–1.98 Å, 1 Li at 2.19 Å
O ×1 at 0.8572 0.3638 0.8769; neighbours 3 Fe at 1.89–1.96 Å, 1 Li at 2.08 Å
O ×1 at 0.8648 0.6392 0.1390; neighbours 4 Fe at 1.92–2.09 Å
O ×1 at 0.8740 0.8586 0.3552; neighbours 3 Fe at 1.91–1.97 Å, 1 Li at 2.04 Å
O ×1 at 0.8713 0.0961 0.1119; neighbours 2 Fe at 1.78–1.97 Å, 2 Li at 1.96–2.04 Å
O ×1 at 0.8781 0.8816 0.8956; neighbours 3 Fe at 1.86–2.06 Å, 1 Li at 1.97 Å
O ×1 at 0.8805 0.6321 0.5940; neighbours 2 Fe at 1.76–2.02 Å, 2 Li at 1.93–2.11 Å
O ×1 at 0.8773 0.4020 0.3719; neighbours 2 Fe at 1.79–1.97 Å, 2 Li at 1.97–2.08 Å
Volume 69.1 Å³ per formula unit, formation energy -271 kcal/mol

---

### LiFe3O4
Space group Cmmm (No. 65), 16 atoms in the conventional cell
Cell: a = 5.999 Å, b = 8.311 Å, c = 2.989 Å
Li ×2 at 0.0000 0.5000 0.5000; neighbours 6 O at 2.09–2.17 Å
Fe ×4 at 0.2500 0.7500 0.0000; neighbours 6 O at 2.08–2.12 Å
Fe ×2 at 0.0000 0.0000 0.5000; neighbours 6 O at 2.06 Å
O ×4 at 0.7632 0.0000 0.0000; neighbours 4 Fe at 2.06–2.08 Å, 2 Li at 2.17 Å
O ×4 at 0.0000 0.7517 0.5000; neighbours 5 Fe at 2.06–2.12 Å, 1 Li at 2.09 Å
Volume 74.5 Å³ per formula unit, formation energy -310 kcal/mol

---

### Li13Fe2O12
Space group P1 (No. 1), 27 atoms in the conventional cell
Cell: a = 5.425 Å, b = 5.504 Å, c = 7.894 Å, α = 88.69 °, β = 89.06 °, γ = 89.27 °
Li ×1 at 0.2907 0.8773 0.6425; neighbours 4 O at 1.85–1.99 Å
Li ×1 at 0.6484 0.7981 0.8802; neighbours 5 O at 1.89–2.17 Å
Li ×1 at 0.9461 0.7814 0.2992; neighbours 4 O at 1.87–1.91 Å
Li ×1 at 0.2013 0.6083 0.8765; neighbours 4 O at 1.89–2.02 Å
Li ×1 at 0.5266 0.6942 0.1931; neighbours 4 O at 1.89–1.96 Å
Li ×1 at 0.8643 0.6863 0.6049; neighbours 5 O at 1.93–2.27 Å
Li ×1 at 0.0757 0.3562 0.4110; neighbours 4 O at 1.89–2.00 Å
Li ×1 at 0.5574 0.2818 0.7503; neighbours 4 O at 1.90–2.02 Å
Li ×1 at 0.8450 0.3771 0.1167; neighbours 5 O at 1.89–2.20 Å
Li ×1 at 0.0194 0.2092 0.7058; neighbours 4 O at 1.90–1.96 Å
Li ×1 at 0.3808 0.2114 0.0947; neighbours 5 O at 1.87–2.31 Å
Li ×1 at 0.7181 0.1255 0.3876; neighbours 4 O at 1.87–2.01 Å
Li ×1 at 0.3087 0.9962 0.3699; neighbours 5 O at 1.99–2.44 Å
Fe ×1 at 0.4838 0.5060 0.4932; neighbours 6 O at 1.87–1.91 Å
Fe ×1 at 0.0130 0.9798 0.0075; neighbours 6 O at 1.79–1.94 Å
O ×1 at 0.9982 0.8697 0.7860; neighbours 1 Fe at 1.87 Å, 5 Li at 1.93–2.07 Å
O ×1 at 0.3205 0.8633 0.0349; neighbours 1 Fe at 1.79 Å, 4 Li at 1.91–2.17 Å
O ×1 at 0.6370 0.7910 0.4160; neighbours 1 Fe at 1.87 Å, 5 Li at 1.90–2.13 Å
O ×1 at 0.4827 0.6171 0.7178; neighbours 5 Li at 1.85–2.27 Å, 1 Fe at 1.89 Å
O ×1 at 0.8460 0.7175 0.0795; neighbours 1 Fe at 1.79 Å, 4 Li at 1.87–1.96 Å
O ×1 at 0.1876 0.6740 0.4515; neighbours 1 Fe at 1.87 Å, 5 Li at 1.87–2.12 Å
O ×1 at 0.7834 0.3529 0.5537; neighbours 5 Li at 1.87–2.00 Å, 1 Fe at 1.88 Å
O ×1 at 0.1153 0.2829 0.9286; neighbours 1 Fe at 1.86 Å, 4 Li at 1.89–2.14 Å
O ×1 at 0.5127 0.3705 0.2792; neighbours 1 Fe at 1.87 Å, 5 Li at 1.87–2.44 Å
O ×1 at 0.3158 0.2178 0.5648; neighbours 1 Fe at 1.91 Å, 5 Li at 1.93–2.02 Å
O ×1 at 0.7157 0.1623 0.9573; neighbours 4 Li at 1.90–2.15 Å, 1 Fe at 1.93 Å
O ×1 at 0.0179 0.1099 0.2342; neighbours 6 Li at 1.91–2.31 Å, 1 Fe at 1.94 Å
Volume 235.6 Å³ per formula unit, formation energy -1119 kcal/mol

---

### Li14Fe4O13
Space group P2_1 (No. 4), 62 atoms in the conventional cell
Cell: a = 5.083 Å, b = 26.459 Å, c = 5.230 Å, β = 118.35 °
Li ×2 at 0.5083 0.6717 0.7607; neighbours 4 O at 1.90–2.22 Å
Li ×2 at 0.5352 0.4466 0.7824; neighbours 4 O at 1.96–2.05 Å
Li ×2 at 0.0139 0.8279 0.2588; neighbours 4 O at 1.91–2.16 Å
Li ×2 at 0.0286 0.0541 0.2307; neighbours 4 O at 1.98–2.03 Å
Li ×2 at 0.1462 0.5982 0.2384; neighbours 4 O at 1.92–2.47 Å
Li ×2 at 0.0478 0.2711 0.2863; neighbours 3 O at 1.85–1.93 Å
Li ×2 at 0.1553 0.4899 0.2785; neighbours 4 O at 1.94–2.21 Å
Li ×2 at 0.9451 0.7134 0.3592; neighbours 4 O at 1.89–2.09 Å
Li ×2 at 0.8611 0.3761 0.2473; neighbours 4 O at 1.90–2.19 Å
Li ×2 at 0.6523 0.9004 0.7447; neighbours 3 O at 1.87–1.94 Å
Li ×2 at 0.5480 0.2293 0.7853; neighbours 3 O at 1.85–1.93 Å
Li ×2 at 0.3303 0.0155 0.7061; neighbours 3 O at 1.86–1.93 Å
Li ×2 at 0.4461 0.7861 0.8572; neighbours 4 O at 1.89–2.09 Å
Li ×2 at 0.3560 0.1232 0.7475; neighbours 4 O at 1.93–2.16 Å
Fe ×2 at 0.4741 0.3345 0.6893; neighbours 4 O at 1.84–1.92 Å
Fe ×2 at 0.0115 0.9424 0.2860; neighbours 4 O at 1.84–1.93 Å
Fe ×2 at 0.9804 0.1659 0.1872; neighbours 4 O at 1.84–1.91 Å
Fe ×2 at 0.4807 0.5564 0.7709; neighbours 4 O at 1.83–1.91 Å
O ×2 at 0.5454 0.5681 0.4596; neighbours 1 Fe at 1.83 Å, 4 Li at 1.90–2.03 Å
O ×2 at 0.5722 0.3388 0.3933; neighbours 1 Fe at 1.84 Å, 4 Li at 1.89–2.19 Å
O ×2 at 0.0439 0.9312 0.9548; neighbours 1 Fe at 1.84 Å, 4 Li at 1.94–1.99 Å
O ×2 at 0.2520 0.7198 0.7999; neighbours 1 Fe at 1.87 Å, 5 Li at 1.90–2.09 Å
O ×2 at 0.3990 0.9551 0.5643; neighbours 1 Fe at 1.84 Å, 4 Li at 1.86–2.21 Å
O ×2 at 0.3394 0.1802 0.5109; neighbours 1 Fe at 1.85 Å, 4 Li at 1.85–2.06 Å
O ×2 at 0.0782 0.1603 0.8917; neighbours 1 Fe at 1.84 Å, 4 Li at 1.89–2.13 Å
O ×2 at 0.2626 0.6091 0.8347; neighbours 2 Fe at 1.91 Å, 4 Li at 1.98–2.47 Å
O ×2 at 0.7559 0.7796 0.2981; neighbours 1 Fe at 1.88 Å, 5 Li at 1.91–2.09 Å
O ×2 at 0.8555 0.5448 0.0803; neighbours 1 Fe at 1.85 Å, 4 Li at 1.92–2.00 Å
O ×2 at 0.8338 0.3195 0.0114; neighbours 4 Li at 1.85–2.05 Å, 1 Fe at 1.85 Å
O ×2 at 0.7798 0.0005 0.2826; neighbours 2 Fe at 1.91–1.93 Å, 3 Li at 2.00–2.18 Å
O ×2 at 0.7756 0.8899 0.3251; neighbours 2 Fe at 1.91 Å, 3 Li at 2.05–2.16 Å
Volume 309.5 Å³ per formula unit, formation energy -1383 kcal/mol

---

### Li6Fe3O8
Space group Cm (No. 8), 34 atoms in the conventional cell
Cell: a = 10.304 Å, b = 5.752 Å, c = 5.789 Å, β = 123.82 °
Li ×2 at 0.4784 0.0000 0.0184; neighbours 6 O at 2.00–2.46 Å
Li ×2 at 0.4956 0.5000 0.9775; neighbours 6 O at 2.07–2.17 Å
Li ×4 at 0.2692 0.2206 0.0099; neighbours 6 O at 1.98–2.47 Å
Li ×2 at 0.4642 0.0000 0.4206; neighbours 6 O at 1.92–2.38 Å
Li ×2 at 0.1112 0.5000 0.8323; neighbours 4 O at 1.84–1.89 Å
Fe ×4 at 0.2417 0.2509 0.4771; neighbours 6 O at 1.97–2.07 Å
Fe ×2 at 0.4954 0.5000 0.4805; neighbours 6 O at 1.87–2.24 Å
O ×2 at 0.2341 0.5000 0.2207; neighbours 4 Li at 1.87–2.21 Å, 3 Fe at 2.03–2.24 Å
O ×4 at 0.0008 0.2310 0.2562; neighbours 2 Fe at 1.88–2.07 Å, 4 Li at 1.96–2.07 Å
O ×2 at 0.2423 0.0000 0.2429; neighbours 4 Li at 1.92–2.12 Å, 2 Fe at 1.98 Å
O ×4 at 0.4822 0.2672 0.6909; neighbours 2 Fe at 1.87–2.07 Å, 5 Li at 1.89–2.47 Å
O ×2 at 0.2469 0.0000 0.7271; neighbours 3 Li at 1.98–2.01 Å, 3 Fe at 2.02–2.15 Å
O ×2 at 0.2425 0.5000 0.7118; neighbours 5 Li at 1.84–2.38 Å, 2 Fe at 1.97 Å
Volume 142.5 Å³ per formula unit, formation energy -744 kcal/mol

---

### Li3Fe7O12
Space group C2 (No. 5), 44 atoms in the conventional cell
Cell: a = 5.041 Å, b = 8.907 Å, c = 9.675 Å, β = 101.39 °
Li ×4 at 0.2396 0.9191 0.7388; neighbours 6 O at 1.98–2.23 Å
Li ×2 at 0.5000 0.5797 0.5000; neighbours 6 O at 1.94–2.20 Å
Fe ×2 at 0.0000 0.9190 0.0000; neighbours 6 O at 2.00–2.06 Å
Fe ×4 at 0.7366 0.7445 0.7347; neighbours 6 O at 1.91–2.20 Å
Fe ×2 at 0.0000 0.7477 0.5000; neighbours 6 O at 1.98–2.06 Å
Fe ×2 at 0.0000 0.5791 0.0000; neighbours 6 O at 1.95–2.06 Å
Fe ×2 at 0.5000 0.9318 0.5000; neighbours 6 O at 2.01–2.03 Å
Fe ×2 at 0.5000 0.7455 0.0000; neighbours 6 O at 1.97–2.09 Å
O ×4 at 0.8947 0.7526 0.1168; neighbours 4 Fe at 2.00–2.11 Å, 1 Li at 2.23 Å
O ×4 at 0.6360 0.5868 0.8845; neighbours 4 Fe at 1.95–2.15 Å, 1 Li at 2.19 Å
O ×4 at 0.8604 0.5906 0.6155; neighbours 2 Li at 1.94–2.10 Å, 3 Fe at 1.97–2.01 Å
O ×4 at 0.1318 0.8988 0.3788; neighbours 3 Fe at 1.95–2.01 Å, 2 Li at 2.00–2.17 Å
O ×4 at 0.3757 0.9052 0.1133; neighbours 4 Fe at 1.97–2.20 Å, 1 Li at 2.17 Å
O ×4 at 0.3832 0.7689 0.6219; neighbours 3 Fe at 1.91–2.06 Å, 2 Li at 1.98–2.20 Å
Volume 212.9 Å³ per formula unit, formation energy -900 kcal/mol